Crystal structures (calculated, from a machine-learned potential, ±1.2 kcal/mol per atom)

### PrHo3S6
Space group P2_1/m (No. 11), 20 atoms in the conventional cell
Cell: a = 10.938 Å, b = 3.961 Å, c = 11.245 Å, β = 108.47 °
Pr ×2 at 0.5495 0.7500 0.1941; neighbours 8 S at 2.89–3.03 Å
Ho ×2 at 0.1815 0.7500 0.0036; neighbours 7 S at 2.69–2.89 Å
Ho ×2 at 0.9400 0.7500 0.3318; neighbours 6 S at 2.64–2.75 Å
Ho ×2 at 0.6617 0.7500 0.5859; neighbours 6 S at 2.64–2.77 Å
S ×2 at 0.9783 0.7500 0.1113; neighbours 4 Ho at 2.64–2.85 Å
S ×2 at 0.3052 0.7500 0.2520; neighbours 3 Ho at 2.64–2.69 Å, 1 Pr at 2.94 Å
S ×2 at 0.8957 0.7500 0.5589; neighbours 4 Ho at 2.67–2.75 Å
S ×2 at 0.4173 0.7500 0.5943; neighbours 3 Ho at 2.70–2.77 Å, 2 Pr at 3.03 Å
S ×2 at 0.2358 0.7500 0.7734; neighbours 3 Ho at 2.75–2.83 Å, 2 Pr at 3.00 Å
S ×2 at 0.6180 0.7500 0.9630; neighbours 3 Pr at 2.89–2.92 Å, 2 Ho at 2.89 Å
Volume 231.0 Å³ per formula unit, formation energy −557 kcal/mol

---

### CaH13B2N3
Space group P2_1/c (No. 14), 76 atoms in the conventional cell
Cell: a = 10.134 Å, b = 7.092 Å, c = 10.084 Å, β = 117.83 °
Ca ×4 at 0.2930 0.2242 0.6039; neighbours 4 H at 2.31–2.43 Å, 3 N at 2.41–2.47 Å
B ×4 at 0.8462 0.5978 0.2369; neighbours 3 H at 1.22–1.25 Å, 1 N at 1.56 Å
B ×4 at 0.3940 0.9173 0.7657; neighbours 3 H at 1.23 Å, 1 N at 1.53 Å
H ×4 at 0.8538 0.4374 0.2829; neighbours 1 B at 1.22 Å
H ×4 at 0.9107 0.7051 0.3451; neighbours 1 B at 1.24 Å, 1 Ca at 2.40 Å
H ×4 at 0.7117 0.6444 0.1754; neighbours 1 B at 1.25 Å, 1 Ca at 2.43 Å
H ×4 at 0.9600 0.4900 0.1199; neighbours 1 N at 1.01 Å
H ×4 at 0.9949 0.7107 0.1587; neighbours 1 N at 1.02 Å
H ×4 at 0.4127 0.8885 0.6548; neighbours 1 B at 1.24 Å
H ×4 at 0.2578 0.9432 0.7162; neighbours 1 B at 1.24 Å, 1 Ca at 2.40 Å
H ×4 at 0.4563 0.0674 0.8199; neighbours 1 B at 1.23 Å, 1 Ca at 2.31 Å
H ×4 at 0.4715 0.8000 0.9840; neighbours 1 N at 1.01 Å
H ×4 at 0.4034 0.6409 0.8543; neighbours 1 N at 1.02 Å
H ×4 at 0.7294 0.1488 0.9422; neighbours 1 N at 1.02 Å
H ×4 at 0.7625 0.0590 0.1032; neighbours 1 N at 1.02 Å
H ×4 at 0.8916 0.0592 0.0506; neighbours 1 N at 1.02 Å
N ×4 at 0.9122 0.6132 0.1254; neighbours 2 H at 1.01 Å, 1 B at 1.56 Å, 1 Ca at 2.41 Å
N ×4 at 0.4639 0.7619 0.8837; neighbours 2 H at 1.01 Å, 1 B at 1.53 Å, 1 Ca at 2.42 Å
N ×4 at 0.7804 0.0395 0.0130; neighbours 3 H at 1.02 Å, 1 Ca at 2.47 Å
Volume 160.2 Å³ per formula unit, formation energy −190 kcal/mol

---

### Tl3In5Se8
Space group P422 (No. 89), 16 atoms in the conventional cell
Cell: a = 7.973 Å, c = 6.793 Å
Tl ×1 at 0.0000 0.0000 0.5000; neighbours 8 Se at 3.40 Å
Tl ×1 at 0.0000 0.0000 0.0000; neighbours 8 Se at 3.40 Å
Tl ×1 at 0.5000 0.5000 0.5000; neighbours 8 Se at 3.40 Å
In ×2 at 0.0000 0.5000 0.5000; neighbours 4 Se at 2.60 Å
In ×2 at 0.5000 0.0000 0.0000; neighbours 4 Se at 2.60 Å
In ×1 at 0.5000 0.5000 0.0000; neighbours 8 Se at 3.39 Å
Se ×8 at 0.6746 0.1754 0.2497; neighbours 3 In at 2.60–3.39 Å, 3 Tl at 3.40 Å
Volume 431.9 Å³ per formula unit, formation energy −220 kcal/mol

---

### K3TmP2O8
Space group P2_1/m (No. 11), 28 atoms in the conventional cell
Cell: a = 7.316 Å, b = 5.573 Å, c = 9.271 Å, β = 90.72 °
K ×2 at 0.2967 0.7500 0.4191; neighbours 10 O at 2.65–3.05 Å
K ×2 at 0.8652 0.7500 0.0875; neighbours 11 O at 2.57–3.24 Å
K ×2 at 0.0046 0.7500 0.6914; neighbours 9 O at 2.64–2.97 Å
Tm ×2 at 0.5079 0.7500 0.7879; neighbours 7 O at 2.22–2.51 Å
P ×2 at 0.3155 0.7500 0.0726; neighbours 4 O at 1.53 Å
P ×2 at 0.2719 0.2500 0.5908; neighbours 4 O at 1.52–1.54 Å
O ×2 at 0.5192 0.7500 0.0378; neighbours 1 P at 1.53 Å, 1 Tm at 2.32 Å, 1 K at 2.57 Å
O ×2 at 0.2151 0.7500 0.9253; neighbours 1 P at 1.54 Å, 1 Tm at 2.51 Å, 4 K at 2.64–2.99 Å
O ×4 at 0.2644 0.5251 0.1604; neighbours 1 P at 1.54 Å, 1 Tm at 2.31 Å, 4 K at 2.71–3.24 Å
O ×4 at 0.3508 0.4751 0.6662; neighbours 1 P at 1.54 Å, 1 Tm at 2.22 Å, 4 K at 2.78–3.06 Å
O ×2 at 0.3300 0.2500 0.4316; neighbours 1 P at 1.54 Å, 1 Tm at 2.37 Å, 4 K at 2.69–3.05 Å
O ×2 at 0.0649 0.2500 0.6036; neighbours 1 P at 1.52 Å, 5 K at 2.65–2.94 Å
Volume 189.0 Å³ per formula unit, formation energy −947 kcal/mol

---

### CaWAsO5
Space group P1 (No. 1), 32 atoms in the conventional cell
Cell: a = 5.666 Å, b = 8.293 Å, c = 9.598 Å, α = 87.66 °, β = 89.87 °, γ = 87.78 °
Ca ×1 at 0.2261 0.3255 0.8876; neighbours 6 O at 2.30–2.96 Å
Ca ×1 at 0.7728 0.6309 0.3796; neighbours 6 O at 2.22–2.61 Å
Ca ×1 at 0.2595 0.8770 0.1180; neighbours 6 O at 2.22–2.52 Å
Ca ×1 at 0.7410 0.1570 0.6004; neighbours 6 O at 2.34–2.63 Å
As ×1 at 0.8454 0.6518 0.0360; neighbours 3 O at 1.71–1.85 Å
As ×1 at 0.1870 0.3895 0.5405; neighbours 3 O at 1.71–1.82 Å
As ×1 at 0.7012 0.0964 0.9456; neighbours 3 O at 1.70–1.87 Å
As ×1 at 0.3430 0.8623 0.4598; neighbours 3 O at 1.70–1.86 Å
W ×1 at 0.9154 0.2450 0.2401; neighbours 6 O at 1.91–2.05 Å, 1 W at 2.62 Å
W ×1 at 0.0753 0.7554 0.7378; neighbours 6 O at 1.93–2.02 Å, 1 W at 2.61 Å
W ×1 at 0.5346 0.7486 0.7618; neighbours 6 O at 1.93–2.02 Å, 1 W at 2.61 Å
W ×1 at 0.4539 0.2463 0.2498; neighbours 6 O at 1.92–2.07 Å, 1 W at 2.62 Å
O ×1 at 0.6606 0.4231 0.2307; neighbours 2 W at 1.92–2.02 Å, 1 Ca at 2.39 Å
O ×1 at 0.3055 0.5741 0.7847; neighbours 2 W at 1.99 Å, 1 Ca at 2.31 Å
O ×1 at 0.7893 0.9084 0.7235; neighbours 2 W at 2.02 Å, 1 Ca at 2.34 Å
O ×1 at 0.1773 0.0920 0.2737; neighbours 2 W at 1.93–2.07 Å, 1 Ca at 2.40 Å
O ×1 at 0.8920 0.7550 0.1840; neighbours 1 As at 1.71 Å, 2 Ca at 2.22–2.42 Å
O ×1 at 0.1058 0.2552 0.6706; neighbours 1 As at 1.71 Å, 2 Ca at 2.30–2.36 Å
O ×1 at 0.6076 0.2352 0.8205; neighbours 1 As at 1.70 Å, 2 Ca at 2.35 Å
O ×1 at 0.3983 0.7578 0.3142; neighbours 1 As at 1.70 Å, 2 Ca at 2.22–2.40 Å
O ×1 at 0.5702 0.7512 0.9655; neighbours 1 As at 1.85 Å, 1 W at 1.97 Å, 1 Ca at 2.51 Å
O ×1 at 0.4167 0.2752 0.4516; neighbours 1 As at 1.81 Å, 1 W at 1.97 Å, 1 Ca at 2.48 Å
O ×1 at 0.9173 0.2139 0.0428; neighbours 1 As at 1.87 Å, 1 W at 1.92 Å, 1 Ca at 2.48 Å
O ×1 at 0.0795 0.7649 0.5362; neighbours 1 As at 1.86 Å, 1 W at 1.93 Å, 1 Ca at 2.61 Å
O ×1 at 0.0443 0.7794 0.9401; neighbours 1 As at 1.80 Å, 1 W at 1.97 Å, 1 Ca at 2.29 Å
O ×1 at 0.9406 0.3498 0.4273; neighbours 1 As at 1.82 Å, 1 W at 2.04 Å, 2 Ca at 2.51–2.55 Å
O ×1 at 0.4560 0.1402 0.0678; neighbours 1 As at 1.85 Å, 1 W at 1.99 Å, 2 Ca at 2.52–2.59 Å
O ×1 at 0.5430 0.7258 0.5616; neighbours 1 As at 1.83 Å, 1 W at 1.94 Å, 1 Ca at 2.32 Å
O ×1 at 0.1945 0.3869 0.1885; neighbours 2 W at 1.92–2.05 Å, 1 Ca at 2.96 Å
O ×1 at 0.8261 0.6019 0.7598; neighbours 2 W at 1.94–2.01 Å
O ×1 at 0.3071 0.9283 0.7648; neighbours 2 W at 1.93–2.01 Å
O ×1 at 0.7132 0.0962 0.3337; neighbours 2 W at 1.91–2.03 Å, 1 Ca at 2.63 Å
Volume 112.6 Å³ per formula unit, formation energy −403 kcal/mol

---

### LiMg6MnO8
Space group P4/mmm (No. 123), 16 atoms in the conventional cell
Cell: a = 4.182 Å, c = 8.343 Å
Li ×1 at 0.5000 0.5000 0.5000; neighbours 6 O at 2.09–2.28 Å
Mg ×1 at 0.0000 0.0000 0.0000; neighbours 6 O at 2.06–2.09 Å
Mg ×1 at 0.0000 0.0000 0.5000; neighbours 6 O at 2.09–2.11 Å
Mg ×4 at 0.0000 0.5000 0.7388; neighbours 6 O at 1.99–2.18 Å
Mn ×1 at 0.5000 0.5000 0.0000; neighbours 6 O at 1.90–2.09 Å
O ×2 at 0.5000 0.5000 0.7727; neighbours 1 Mn at 1.90 Å, 4 Mg at 2.11 Å, 1 Li at 2.28 Å
O ×2 at 0.0000 0.0000 0.7532; neighbours 6 Mg at 2.06–2.11 Å
O ×2 at 0.0000 0.5000 0.0000; neighbours 2 Mn at 2.09 Å, 4 Mg at 2.09–2.18 Å
O ×2 at 0.0000 0.5000 0.5000; neighbours 4 Mg at 1.99–2.09 Å, 2 Li at 2.09 Å
Volume 145.9 Å³ per formula unit, formation energy −1057 kcal/mol
Same arrangement of atoms: Mg6NiYO8, Mg6CdYO8, Mg6CdVO8, Mg6CdNbO8


Crystal structures (±0.7 kcal/mol per atom)

Li4Mn3O7
Space group P-1 (No. 2), 28 atoms in the conventional cell
Cell: a = 2.932 Å, b = 9.592 Å, c = 9.733 Å, α = 115.82 °, β = 94.36 °, γ = 95.84 °
Li ×2 at 0.8613 0.7289 0.9400
Li ×2 at 0.4679 0.8616 0.2058
Li ×2 at 0.7046 0.4250 0.3570
Li ×1 at 0.0000 0.0000 0.5000
Li ×1 at 0.5000 0.0000 0.0000
Mn ×2 at 0.9119 0.8644 0.7262
Mn ×2 at 0.2203 0.4285 0.8557
Mn ×2 at 0.3331 0.7112 0.4317
O ×2 at 0.4100 0.7970 0.8088
O ×2 at 0.6518 0.3670 0.9693
O ×2 at 0.9827 0.9420 0.1214
O ×2 at 0.2137 0.5088 0.2544
O ×2 at 0.5863 0.0861 0.3852
O ×2 at 0.7805 0.6553 0.5423
O ×2 at 0.0992 0.2246 0.6777
Volume 121.4 Å³ per formula unit, formation energy −699 kcal/mol

Tm2WO6
Space group P2/c (No. 13), 36 atoms in the conventional cell
Cell: a = 7.537 Å, b = 5.277 Å, c = 11.234 Å, β = 104.72 °
Tm ×2 at 0.0000 0.7392 0.7500
Tm ×4 at 0.2010 0.1876 0.5783
Tm ×2 at 0.5000 0.6837 0.7500
W ×4 at 0.2802 0.2543 0.8877
O ×4 at 0.0621 0.0366 0.8969
O ×4 at 0.1487 0.5252 0.9300
O ×4 at 0.2143 0.4654 0.7273
O ×4 at 0.2889 0.9851 0.7708
O ×4 at 0.3677 0.8494 0.5497
O ×4 at 0.5124 0.3594 0.8883
Volume 108.0 Å³ per formula unit, formation energy −687 kcal/mol

Sm3AlFeS7
Space group P6_3 (No. 173), 24 atoms in the conventional cell
Cell: a = 9.755 Å, c = 6.048 Å
Sm ×6 at 0.1469 0.3760 0.7353
Al ×2 at 0.3333 0.6667 0.1588
Fe ×2 at 0.0000 0.0000 0.5434
S ×6 at 0.0962 0.2379 0.3032
S ×6 at 0.4253 0.5189 0.0074
S ×2 at 0.3333 0.6667 0.5241
Volume 249.2 Å³ per formula unit, formation energy −520 kcal/mol